Polymorphs of Fe10O11F9 (computed, from a machine-learned potential, ±7 meV/atom)

A) P1, 317.6 Å³ per formula unit, relative energy 9 meV/atom
   Fe: 3 to 4 O at 1.84–2.02 Å, 2 to 3 F at 2.00–2.19 Å
   O: 3 Fe at 1.84–2.02 Å
   F: 3 Fe at 2.00–2.19 Å
B) Amm2, 320.8 Å³ per formula unit, relative energy 44 meV/atom
   Fe: 2 to 5 O at 1.87–1.98 Å, 1 to 4 F at 1.97–2.26 Å
   O: 3 Fe at 1.87–1.98 Å
   F: 3 Fe at 1.97–2.26 Å
C) Pm, 319.5 Å³ per formula unit, relative energy 0 meV/atom
   Fe: 3 to 4 O at 1.86–1.97 Å, 2 to 3 F at 1.99–2.15 Å
   O: 3 Fe at 1.86–1.97 Å
   F: 3 Fe at 1.99–2.15 Å